## Relaxed crystal structure (computed, ±0.03 eV/atom)

### Ni2Mn3CrP6O24
Space group P1 (No. 1), 36 atoms in the conventional cell
Cell: a = 8.222 Å, b = 8.287 Å, c = 8.329 Å, α = 60.44 °, β = 61.04 °, γ = 60.96 °
Mn ×1 at 0.8618 0.8566 0.8583; neighbours 6 O at 1.87–2.12 Å
Mn ×1 at 0.6407 0.6415 0.6413; neighbours 6 O at 1.83–1.93 Å
Mn ×1 at 0.3577 0.3584 0.3599; neighbours 6 O at 1.82–1.92 Å
Cr ×1 at 0.1406 0.1389 0.1396; neighbours 6 O at 1.90–2.00 Å
Ni ×1 at 0.9981 0.0010 0.0003; neighbours 6 O at 2.03–2.11 Å
Ni ×1 at 0.4993 0.5008 0.4998; neighbours 6 O at 2.10–2.15 Å
P ×1 at 0.9579 0.2507 0.5410; neighbours 4 O at 1.49–1.57 Å
P ×1 at 0.5416 0.9615 0.2538; neighbours 4 O at 1.50–1.57 Å
P ×1 at 0.2502 0.5413 0.9600; neighbours 4 O at 1.49–1.56 Å
P ×1 at 0.7485 0.4582 0.0400; neighbours 4 O at 1.50–1.56 Å
P ×1 at 0.4592 0.0392 0.7494; neighbours 4 O at 1.50–1.57 Å
P ×1 at 0.0441 0.7489 0.4537; neighbours 4 O at 1.48–1.57 Å
O ×1 at 0.8796 0.6805 0.4998; neighbours 1 P at 1.52 Å, 1 Mn at 1.83 Å
O ×1 at 0.6796 0.5007 0.8796; neighbours 1 P at 1.52 Å, 1 Mn at 1.84 Å
O ×1 at 0.9432 0.0876 0.7421; neighbours 1 P at 1.54 Å, 1 Mn at 1.96 Å, 1 Ni at 2.11 Å
O ×1 at 0.5004 0.8779 0.6832; neighbours 1 P at 1.52 Å, 1 Mn at 1.84 Å
O ×1 at 0.9907 0.1936 0.3807; neighbours 1 P at 1.49 Å, 1 Cr at 1.93 Å
O ×1 at 0.7534 0.4168 0.5615; neighbours 1 P at 1.57 Å, 1 Mn at 1.93 Å, 1 Ni at 2.10 Å
O ×1 at 0.7427 0.9500 0.1003; neighbours 1 P at 1.52 Å, 1 Ni at 2.03 Å, 1 Mn at 2.12 Å
O ×1 at 0.5563 0.7564 0.4211; neighbours 1 P at 1.57 Å, 1 Mn at 1.90 Å, 1 Ni at 2.11 Å
O ×1 at 0.8110 0.6179 0.0072; neighbours 1 P at 1.50 Å, 1 Mn at 1.87 Å
O ×1 at 0.4159 0.5607 0.7575; neighbours 1 P at 1.56 Å, 1 Mn at 1.91 Å, 1 Ni at 2.15 Å
O ×1 at 0.9092 0.2578 0.0546; neighbours 1 P at 1.53 Å, 1 Cr at 1.97 Å, 1 Ni at 2.09 Å
O ×1 at 0.6193 0.0063 0.8120; neighbours 1 P at 1.50 Å, 1 Mn at 1.88 Å
O ×1 at 0.3859 0.9918 0.1877; neighbours 1 P at 1.50 Å, 1 Cr at 1.90 Å
O ×1 at 0.0885 0.7429 0.9447; neighbours 1 P at 1.54 Å, 1 Mn at 1.95 Å, 1 Ni at 2.11 Å
O ×1 at 0.5840 0.4397 0.2427; neighbours 1 P at 1.56 Å, 1 Mn at 1.92 Å, 1 Ni at 2.15 Å
O ×1 at 0.1880 0.3839 0.9903; neighbours 1 P at 1.49 Å, 1 Cr at 1.91 Å
O ×1 at 0.4434 0.2430 0.5821; neighbours 1 P at 1.57 Å, 1 Mn at 1.92 Å, 1 Ni at 2.11 Å
O ×1 at 0.2579 0.0559 0.9082; neighbours 1 P at 1.53 Å, 1 Cr at 2.00 Å, 1 Ni at 2.09 Å
O ×1 at 0.2476 0.5811 0.4357; neighbours 1 P at 1.57 Å, 1 Mn at 1.90 Å, 1 Ni at 2.10 Å
O ×1 at 0.0201 0.8115 0.6050; neighbours 1 P at 1.48 Å, 1 Mn at 1.98 Å
O ×1 at 0.4910 0.1202 0.3286; neighbours 1 P at 1.52 Å, 1 Mn at 1.82 Å
O ×1 at 0.0575 0.9081 0.2518; neighbours 1 P at 1.53 Å, 1 Cr at 1.97 Å, 1 Ni at 2.06 Å
O ×1 at 0.3170 0.4997 0.1218; neighbours 1 P at 1.52 Å, 1 Mn at 1.84 Å
O ×1 at 0.1180 0.3193 0.5046; neighbours 1 P at 1.52 Å, 1 Mn at 1.84 Å
Volume 408.7 Å³ per formula unit, formation energy −2.203 eV/atom